Crystal structures of Li8SbS6 (calculated, ±7 meV/atom)

A) R-3, 247.1 Å³ per formula unit, relative energy 0 meV/atom
   Li: 4 S at 2.38–2.47 Å
   Li: 6 S at 2.63–2.87 Å
   Sb: 6 S at 2.62 Å
   S: 6 Li at 2.38–2.87 Å, 1 Sb at 2.62 Å
B) P6_3cm, 277.8 Å³ per formula unit, relative energy 12 meV/atom
   Li: 4 S at 2.44–2.57 Å
   Li: 4 S at 2.41–2.73 Å
   Li: 4 S at 2.39–2.44 Å
   Sb: 4 S at 2.46–2.49 Å
   S: 4 Li at 2.39–2.46 Å, 1 Sb at 2.46 Å
   S: 7 Li at 2.42–2.44 Å
   S: 1 Sb at 2.49 Å, 6 Li at 2.57–2.73 Å